Relaxed crystal structure (calculated, ±3 kJ/mol per atom)

### Ba6MgIr6O18
Space group P1 (No. 1), 31 atoms in the conventional cell
Cell: a = 5.629 Å, b = 5.823 Å, c = 14.811 Å, α = 95.89 °, β = 90.04 °, γ = 118.85 °
Ba ×1 at 0.0042 0.0072 0.7488; neighbours 12 O at 2.66–3.40 Å
Ba ×1 at 0.9239 0.8532 0.2810; neighbours 10 O at 2.56–3.15 Å
Ba ×1 at 0.6896 0.3796 0.8996; neighbours 11 O at 2.71–3.14 Å
Ba ×1 at 0.6589 0.3152 0.5918; neighbours 12 O at 2.63–3.15 Å
Ba ×1 at 0.3847 0.7734 0.0590; neighbours 10 O at 2.60–3.18 Å
Ba ×1 at 0.2944 0.5895 0.4226; neighbours 11 O at 2.57–3.13 Å
Mg ×1 at 0.1425 0.2841 0.1699; neighbours 5 O at 2.02–2.08 Å
Ir ×1 at 0.0443 0.0898 0.9925; neighbours 6 O at 2.02–2.05 Å
Ir ×1 at 0.9790 0.9564 0.5054; neighbours 6 O at 1.98–2.04 Å
Ir ×1 at 0.6588 0.3163 0.1606; neighbours 5 O at 2.02–2.07 Å
Ir ×1 at 0.6228 0.2455 0.3480; neighbours 6 O at 2.02–2.09 Å
Ir ×1 at 0.3453 0.6912 0.8369; neighbours 6 O at 2.01–2.04 Å
Ir ×1 at 0.3355 0.6686 0.6549; neighbours 6 O at 2.02–2.04 Å
O ×1 at 0.7804 0.5725 0.4477; neighbours 2 Ir at 2.04–2.09 Å, 4 Ba at 2.63–3.00 Å
O ×1 at 0.4021 0.3249 0.0669; neighbours 2 Ir at 2.02–2.04 Å, 1 Mg at 2.06 Å, 3 Ba at 2.67–3.16 Å
O ×1 at 0.1777 0.3375 0.5626; neighbours 2 Ir at 2.03–2.04 Å, 4 Ba at 2.57–3.40 Å
O ×1 at 0.6864 0.8646 0.9200; neighbours 2 Ir at 2.02 Å, 4 Ba at 2.60–3.05 Å
O ×1 at 0.9250 0.3275 0.0673; neighbours 2 Ir at 2.02–2.04 Å, 1 Mg at 2.06 Å, 3 Ba at 2.65–3.18 Å
O ×1 at 0.7707 0.0484 0.4185; neighbours 2 Ir at 2.02–2.07 Å, 4 Ba at 2.58–3.10 Å
O ×1 at 0.1580 0.8479 0.9190; neighbours 2 Ir at 2.03 Å, 4 Ba at 2.61–3.14 Å
O ×1 at 0.1796 0.8616 0.5907; neighbours 2 Ir at 1.98–2.03 Å, 4 Ba at 2.71–3.12 Å
O ×1 at 0.2745 0.0423 0.4160; neighbours 2 Ir at 2.03–2.07 Å, 4 Ba at 2.56–3.13 Å
O ×1 at 0.9491 0.8993 0.1045; neighbours 1 Ir at 2.02 Å, 1 Mg at 2.08 Å, 3 Ba at 2.65–2.96 Å
O ×1 at 0.6885 0.8691 0.5931; neighbours 2 Ir at 1.99–2.03 Å, 4 Ba at 2.68–3.15 Å
O ×1 at 0.1812 0.3530 0.8977; neighbours 2 Ir at 2.04–2.05 Å, 4 Ba at 2.66–3.02 Å
O ×1 at 0.4949 0.5285 0.7423; neighbours 2 Ir at 2.02 Å, 4 Ba at 2.81–2.97 Å
O ×1 at 0.4497 0.3945 0.2635; neighbours 1 Mg at 2.02 Å, 2 Ir at 2.07 Å, 3 Ba at 2.70–3.15 Å
O ×1 at 0.4872 0.9782 0.7552; neighbours 2 Ir at 2.01–2.04 Å, 4 Ba at 2.78–3.13 Å
O ×1 at 0.0350 0.5248 0.7421; neighbours 2 Ir at 2.01 Å, 4 Ba at 2.80–2.96 Å
O ×1 at 0.4971 0.9928 0.2324; neighbours 2 Ir at 2.02–2.06 Å, 3 Ba at 2.68–3.03 Å
O ×1 at 0.9458 0.3958 0.2636; neighbours 1 Mg at 2.02 Å, 2 Ir at 2.07 Å, 3 Ba at 2.71–3.14 Å
Volume 422.3 Å³ per formula unit, formation energy -5290 kJ/mol

---

Relaxed crystal structures (±0.7 kcal/mol per atom)

### Ba6MgIr6O18
Space group Cm (No. 8), 62 atoms in the conventional cell
Cell: a = 10.037 Å, b = 5.688 Å, c = 14.709 Å, β = 94.08 °
Ba ×2 at 0.9993 0.0000 0.7471; neighbours 12 O at 2.59–3.39 Å
Ba ×2 at 0.4267 0.5000 0.2876; neighbours 11 O at 2.48–3.53 Å
Ba ×2 at 0.3338 0.0000 0.8959; neighbours 12 O at 2.59–3.59 Å
Ba ×2 at 0.3229 0.0000 0.5901; neighbours 12 O at 2.72–3.29 Å
Ba ×2 at 0.1947 0.5000 0.0755; neighbours 11 O at 2.50–3.15 Å
Ba ×2 at 0.1309 0.5000 0.4230; neighbours 12 O at 2.62–3.50 Å
Mg ×2 at 0.1117 0.0000 0.1576; neighbours 5 O at 1.99–2.03 Å
Ir ×2 at 0.0139 0.0000 0.9917; neighbours 6 O at 1.99–2.12 Å
Ir ×2 at 0.4788 0.5000 0.5042; neighbours 6 O at 2.00–2.06 Å
Ir ×2 at 0.3629 0.0000 0.1551; neighbours 6 O at 2.00–2.15 Å
Ir ×2 at 0.2999 0.0000 0.3426; neighbours 6 O at 2.02–2.13 Å
Ir ×2 at 0.1624 0.5000 0.8408; neighbours 6 O at 2.02–2.06 Å
Ir ×2 at 0.1627 0.5000 0.6560; neighbours 6 O at 2.01–2.05 Å
O ×2 at 0.1158 0.0000 0.4062; neighbours 2 Ir at 2.06–2.13 Å, 4 Ba at 2.48–3.29 Å
O ×4 at 0.4796 0.7318 0.1003; neighbours 1 Mg at 2.01 Å, 2 Ir at 2.12 Å, 4 Ba at 2.69–3.59 Å
O ×2 at 0.3437 0.5000 0.5991; neighbours 2 Ir at 2.01–2.05 Å, 4 Ba at 2.59–3.24 Å
O ×4 at 0.0581 0.7517 0.9032; neighbours 2 Ir at 1.99–2.03 Å, 4 Ba at 2.66–3.14 Å
O ×4 at 0.3628 0.2547 0.4377; neighbours 2 Ir at 2.02–2.08 Å, 4 Ba at 2.71–3.08 Å
O ×4 at 0.0886 0.2454 0.5714; neighbours 2 Ir at 2.00–2.02 Å, 4 Ba at 2.68–3.12 Å
O ×2 at 0.2108 0.0000 0.0450; neighbours 1 Mg at 1.99 Å, 2 Ir at 2.07–2.15 Å, 3 Ba at 2.59–2.89 Å
O ×2 at 0.3231 0.5000 0.9358; neighbours 2 Ir at 2.03–2.06 Å, 4 Ba at 2.50–3.39 Å
O ×4 at 0.2386 0.7263 0.7520; neighbours 2 Ir at 2.02 Å, 4 Ba at 2.74–3.02 Å
O ×4 at 0.2407 0.7865 0.2314; neighbours 1 Mg at 2.03 Å, 2 Ir at 2.09–2.11 Å, 4 Ba at 2.57–3.53 Å
O ×2 at 0.0134 0.5000 0.7400; neighbours 2 Ir at 2.01–2.03 Å, 4 Ba at 2.81–3.02 Å
O ×2 at 0.4689 0.0000 0.2753; neighbours 2 Ir at 2.00–2.02 Å, 3 Ba at 2.62–2.88 Å
Volume 418.8 Å³ per formula unit, formation energy -1265 kcal/mol

---

### Ba6MgIr6O18
Space group P-1 (No. 2), 31 atoms in the conventional cell
Cell: a = 5.619 Å, b = 5.899 Å, c = 14.633 Å, α = 83.60 °, β = 89.67 °, γ = 61.77 °
Ba ×2 at 0.9576 0.0804 0.7601; neighbours 11 O at 2.67–3.12 Å
Ba ×2 at 0.3180 0.3566 0.9123; neighbours 12 O at 2.63–3.30 Å
Ba ×2 at 0.2627 0.4750 0.6138; neighbours 10 O at 2.69–3.23 Å
Mg ×1 at 0.5000 0.0000 0.5000; neighbours 6 O at 2.01–2.14 Å
Ir ×1 at 0.0000 0.0000 0.0000; neighbours 6 O at 2.00–2.04 Å
Ir ×1 at 0.0000 0.0000 0.5000; neighbours 4 O at 2.02 Å
Ir ×2 at 0.3571 0.2864 0.1527; neighbours 6 O at 2.01–2.08 Å, 1 Ir at 2.53 Å
Ir ×2 at 0.4059 0.1993 0.3265; neighbours 6 O at 1.94–2.09 Å, 1 Ir at 2.53 Å
O ×2 at 0.7680 0.9612 0.4034; neighbours 1 Mg at 2.01 Å, 2 Ir at 2.03–2.09 Å, 3 Ba at 2.70–3.23 Å
O ×2 at 0.1802 0.6694 0.0914; neighbours 2 Ir at 2.04–2.08 Å, 4 Ba at 2.67–3.25 Å
O ×2 at 0.1194 0.2021 0.0746; neighbours 2 Ir at 2.03 Å, 4 Ba at 2.63–3.30 Å
O ×2 at 0.2690 0.9682 0.4031; neighbours 1 Mg at 2.01 Å, 2 Ir at 2.02–2.08 Å, 3 Ba at 2.73–3.21 Å
O ×2 at 0.3136 0.3893 0.4330; neighbours 1 Ir at 1.94 Å, 1 Mg at 2.14 Å, 3 Ba at 2.74–3.01 Å
O ×2 at 0.6532 0.1334 0.0639; neighbours 2 Ir at 2.00–2.02 Å, 4 Ba at 2.69–3.15 Å
O ×2 at 0.4499 0.6047 0.7585; neighbours 2 Ir at 2.02 Å, 4 Ba at 2.71–3.06 Å
O ×2 at 0.9332 0.5845 0.7551; neighbours 2 Ir at 2.02 Å, 4 Ba at 2.69–3.00 Å
O ×2 at 0.4740 0.0595 0.7693; neighbours 2 Ir at 2.01–2.06 Å, 4 Ba at 2.75–2.94 Å
Volume 424.1 Å³ per formula unit, formation energy -1288 kcal/mol

---

### Ba3Mn2IrO9
Space group R-3m (No. 166), 45 atoms in the conventional cell
Cell: a = 5.646 Å, c = 21.474 Å
Ba ×3 at 0.0000 0.0000 0.0000; neighbours 12 O at 2.82–2.87 Å
Ba ×6 at 0.6667 0.3333 0.1108; neighbours 12 O at 2.83–3.09 Å
Mn ×6 at 0.3333 0.6667 0.2865; neighbours 6 O at 1.91–1.94 Å, 1 Ir at 2.57 Å
Ir ×3 at 0.3333 0.6667 0.1667; neighbours 6 O at 1.99 Å, 2 Mn at 2.57 Å
O ×18 at 0.6368 0.8184 0.1048; neighbours 1 Mn at 1.94 Å, 1 Ir at 1.99 Å, 4 Ba at 2.83–3.09 Å
O ×9 at 0.1667 0.3333 0.3333; neighbours 2 Mn at 1.91 Å, 4 Ba at 2.82–2.88 Å
Volume 197.6 Å³ per formula unit, formation energy -795 kcal/mol